# Crystal structures (computed, machine-learned potential, ±0.05 eV/atom)

### Y2Co14Cu3
Space group P6_3/mmc (No. 194), 38 atoms in the conventional cell
Cell: a = 8.307 Å, c = 8.117 Å
Y ×2; neighbours 18 Co at 2.91–3.20 Å, 2 Y at 4.06 Å
Y ×2; neighbours 14 Co at 2.92–3.09 Å, 6 Cu at 3.14 Å
Co ×4; neighbours 10 Co at 2.28–2.68 Å, 3 Cu at 2.56 Å, 1 Y at 2.92 Å
Co ×12; neighbours 8 Co at 2.33–2.68 Å, 2 Cu at 2.41 Å, 2 Y at 2.91–3.00 Å
Co ×12; neighbours 7 Co at 2.36–2.66 Å, 2 Cu at 2.43 Å, 3 Y at 3.01–3.20 Å
Cu ×6; neighbours 10 Co at 2.41–2.56 Å, 2 Y at 3.14 Å
Volume 242.6 Å³ per formula unit, formation energy -0.027 eV/atom

### MgCr2O4
Space group C2/m (No. 12), 28 atoms in the conventional cell
Cell: a = 14.180 Å, b = 2.905 Å, c = 9.167 Å, β = 129.50 °
Mg ×4; neighbours 5 O at 2.02–2.07 Å
Cr ×4; neighbours 6 O at 1.92–2.16 Å
Cr ×4; neighbours 6 O at 1.92–2.10 Å
O ×4; neighbours 3 Cr at 1.93–2.01 Å, 1 Mg at 2.07 Å
O ×4; neighbours 3 Cr at 1.92 Å
O ×4; neighbours 2 Mg at 2.02 Å, 3 Cr at 2.06–2.16 Å
O ×4; neighbours 3 Cr at 1.97–2.10 Å, 2 Mg at 2.03 Å
Volume 72.8 Å³ per formula unit, formation energy -2.424 eV/atom

### Mg6CuZn
Space group Amm2 (No. 38), 16 atoms in the conventional cell
Cell: a = 4.791 Å, b = 6.245 Å, c = 10.416 Å
Mg ×4; neighbours 2 Cu at 2.98–3.09 Å, 8 Mg at 2.99–3.13 Å, 2 Zn at 3.01–3.06 Å
Mg ×4; neighbours 8 Mg at 2.93–3.18 Å, 2 Cu at 2.96 Å, 2 Zn at 2.98 Å
Mg ×2; neighbours 2 Zn at 2.95 Å, 10 Mg at 2.97–3.12 Å
Mg ×2; neighbours 2 Cu at 2.92 Å, 10 Mg at 2.93–3.14 Å
Zn ×2; neighbours 10 Mg at 2.95–3.06 Å, 2 Cu at 3.12 Å
Cu ×2; neighbours 10 Mg at 2.92–3.09 Å, 2 Zn at 3.12 Å
Volume 155.8 Å³ per formula unit, formation energy 0.034 eV/atom

### Sr3Os2N4
Space group C2/c (No. 15), 36 atoms in the conventional cell
Cell: a = 11.237 Å, b = 9.080 Å, c = 5.571 Å, β = 94.59 °
Sr ×8; neighbours 7 N at 2.58–3.42 Å
Sr ×4; neighbours 6 N at 2.60–2.75 Å
Os ×8; neighbours 4 N at 1.94–2.08 Å, 1 Os at 2.49 Å
N ×8; neighbours 2 Os at 2.08 Å, 5 Sr at 2.71–2.87 Å
N ×8; neighbours 2 Os at 1.94–2.05 Å, 5 Sr at 2.58–3.42 Å
Volume 141.6 Å³ per formula unit, formation energy -0.096 eV/atom

### Ba5Cu2Al3
Space group R3m (No. 160), 30 atoms in the conventional cell
Cell: a = 5.689 Å, c = 34.927 Å
Ba ×3; neighbours 4 Cu at 3.52–3.57 Å, 6 Ba at 3.60–3.89 Å, 3 Al at 3.78 Å
Ba ×3; neighbours 4 Cu at 3.48–3.59 Å, 10 Ba at 3.89–4.85 Å
Ba ×3; neighbours 3 Cu at 3.45 Å, 6 Ba at 3.70–4.13 Å, 3 Al at 3.98 Å
Ba ×3; neighbours 6 Al at 3.45 Å, 5 Ba at 3.70–4.20 Å, 3 Cu at 4.29 Å
Ba ×3; neighbours 3 Cu at 3.29 Å, 6 Al at 3.44 Å, 7 Ba at 3.60–4.85 Å
Al ×9; neighbours 1 Cu at 2.62 Å, 4 Al at 2.80–2.88 Å, 6 Ba at 3.44–3.98 Å
Cu ×3; neighbours 3 Al at 2.62 Å, 7 Ba at 3.29–3.57 Å
Cu ×3; neighbours 10 Ba at 3.45–4.29 Å
Volume 326.2 Å³ per formula unit, formation energy -0.007 eV/atom

### CeGd3
Space group Pm-3m (No. 221), 4 atoms in the conventional cell
Cell: a = 5.067 Å
Ce ×1; neighbours 12 Gd at 3.58 Å, 6 Ce at 5.07 Å
Gd ×3; neighbours 8 Gd at 3.58 Å, 4 Ce at 3.58 Å
Volume 130.1 Å³ per formula unit, formation energy 0.043 eV/atom

### Li2NiMnO4
Space group I-4m2 (No. 119), 16 atoms in the conventional cell
Cell: a = 3.964 Å, c = 8.434 Å
Li ×2; neighbours 6 O at 1.98–2.33 Å
Li ×2; neighbours 6 O at 1.99–2.18 Å
Mn ×2; neighbours 6 O at 1.89–1.98 Å
Ni ×2; neighbours 6 O at 1.99–2.04 Å
O ×4; neighbours 1 Mn at 1.89 Å, 3 Li at 1.99–2.33 Å, 2 Ni at 1.99 Å
O ×4; neighbours 2 Mn at 1.98 Å, 3 Li at 1.98–2.18 Å, 1 Ni at 2.04 Å
Volume 66.3 Å³ per formula unit, formation energy -1.892 eV/atom

### ZnSb2N4
Space group Fd-3m (No. 227), 56 atoms in the conventional cell
Cell: a = 8.814 Å
Zn ×8; neighbours 4 N at 2.07 Å
Sb ×16; neighbours 6 N at 2.12 Å
N ×32; neighbours 1 Zn at 2.07 Å, 3 Sb at 2.12 Å
Volume 85.6 Å³ per formula unit, formation energy 0.257 eV/atom

---

### Rb3PdF5
Space group P4/mbm (No. 127), 18 atoms in the conventional cell
Cell: a = 7.333 Å, c = 6.403 Å
Rb ×2 at 0.0000 0.0000 0.0000
Rb ×4 at 0.6725 0.1725 0.5000
Pd ×2 at 0.5000 0.0000 0.0000
F ×8 at 0.8648 0.3648 0.2114
F ×2 at 0.0000 0.0000 0.5000
Volume 172.2 Å³ per formula unit, formation energy -2.454 eV/atom
Same arrangement of atoms: Cs3PdF5

### K2MgMnH4I4O14
Space group P1 (No. 1), 26 atoms in the conventional cell
Cell: a = 7.691 Å, b = 7.792 Å, c = 7.866 Å, α = 60.62 °, β = 89.16 °, γ = 68.21 °
K ×1 at 0.0915 0.6140 0.3582
K ×1 at 0.0420 0.1009 0.8929
Mg ×1 at 0.6968 0.5577 0.7163
Mn ×1 at 0.4902 0.0677 0.4035
H ×1 at 0.4597 0.4660 0.1259
H ×1 at 0.5809 0.2983 0.0613
H ×1 at 0.3760 0.7586 0.9292
H ×1 at 0.3411 0.8309 0.6498
I ×1 at 0.9974 0.1674 0.3573
I ×1 at 0.9929 0.6642 0.8407
I ×1 at 0.5106 0.1525 0.8064
I ×1 at 0.5748 0.6539 0.2941
O ×1 at 0.4734 0.8099 0.6583
O ×1 at 0.5283 0.2364 0.5501
O ×1 at 0.5341 0.9436 0.2033
O ×1 at 0.6335 0.2913 0.8508
O ×1 at 0.3283 0.7131 0.0516
O ×1 at 0.0786 0.9828 0.2730
O ×1 at 0.8764 0.8157 0.9538
O ×1 at 0.1798 0.2716 0.3120
O ×1 at 0.8333 0.7983 0.6035
O ×1 at 0.5565 0.3123 0.1770
O ×1 at 0.2656 0.3321 0.7651
O ×1 at 0.7951 0.5070 0.5046
O ×1 at 0.0829 0.9789 0.6248
O ×1 at 0.8986 0.4549 0.9484
Volume 373.2 Å³ per formula unit, formation energy -1.086 eV/atom